Crystal structure (computed, ±5 kJ/mol per atom)

LaGe
Space group Pnma (No. 62), 8 atoms in the conventional cell
Cell: a = 8.450 Å, b = 4.107 Å, c = 6.061 Å
La ×4 at 0.1812 0.2500 0.6167
Ge ×4 at 0.0371 0.2500 0.1310
Volume 52.6 Å³ per formula unit, formation energy -179 kJ/mol